Crystal structure (computed, machine-learned potential, ±5 kJ/mol per atom)

Nd5Bi3
Space group P6_3/mcm (No. 193), 16 atoms in the conventional cell
Cell: a = 9.338 Å, c = 6.454 Å
Nd ×4 at 0.6667 0.3333 0.5000; neighbours 8 Nd at 3.23–3.93 Å, 6 Bi at 3.31 Å
Nd ×6 at 0.7530 0.7530 0.2500; neighbours 5 Bi at 3.18–3.49 Å, 10 Nd at 3.93–3.99 Å
Bi ×6 at 0.3880 0.3880 0.2500; neighbours 9 Nd at 3.18–3.49 Å
Volume 243.7 Å³ per formula unit, formation energy -760 kJ/mol